# AlF3 polymorphs (computed, ±0.6 kcal/mol)

a) R-3c, 42.4 Å³ per formula unit, energy above the lowest 0.0 kcal/mol
   Al: 6 F at 1.79 Å
   F: 2 Al at 1.79 Å

b) Pm-3m, 45.8 Å³ per formula unit, energy above the lowest 0.8 kcal/mol
   Al: 6 F at 1.79 Å
   F: 2 Al at 1.79 Å

c) P1, 45.7 Å³ per formula unit, energy above the lowest 18.3 kcal/mol
   Al: 4 to 6 F at 1.65–2.11 Å
   F: 1 to 2 Al at 1.65–2.11 Å


# Na2LiAlF6 polymorphs (±1.5 kcal/mol)

A) P2_1/c, 102.4 Å³ per formula unit, relative energy 0.0 kcal/mol; a = 5.204 Å, b = 5.318 Å, c = 9.034 Å, β = 125.0 °
   Na (0.761, 0.954, 0.750): 8 F at 2.27–2.59 Å
   Li (0.000, 0.000, 0.500): 6 F at 2.00–2.03 Å
   Al (0.500, 0.000, 0.000): 6 F at 1.80 Å
   F (0.344, 0.022, 0.764): 1 Al at 1.80 Å, 1 Li at 2.00 Å, 2 Na at 2.27–2.35 Å
   F (0.182, 0.194, 0.960): 1 Al at 1.80 Å, 1 Li at 2.02 Å, 3 Na at 2.29–2.58 Å
   F (0.733, 0.223, 0.543): 1 Al at 1.80 Å, 1 Li at 2.03 Å, 3 Na at 2.29–2.59 Å
B) Fm-3m, 104.1 Å³ per formula unit, relative energy 6.6 kcal/mol; a = 7.468 Å
   Na (0.250, 0.750, 0.750): 12 F at 2.64 Å
   Li (0.000, 0.000, 0.500): 6 F at 1.95 Å
   Al (0.000, 0.500, 0.500): 6 F at 1.79 Å
   F (0.000, 0.000, 0.239): 1 Al at 1.79 Å, 1 Li at 1.95 Å, 4 Na at 2.64 Å